## Crystal structure (computed, from a machine-learned potential, ±0.7 kcal/mol per atom)

### Mg30MnCO32
Space group Pmm2 (No. 25), 64 atoms in the conventional cell
Cell: a = 8.436 Å, b = 8.440 Å, c = 8.387 Å
Mg ×1; neighbours 6 O at 1.99–2.13 Å
Mg ×1; neighbours 6 O at 1.90–2.54 Å
Mg ×1; neighbours 6 O at 2.06–2.12 Å
Mg ×1; neighbours 6 O at 2.09–2.11 Å
Mg ×1; neighbours 6 O at 2.05–2.14 Å
Mg ×1; neighbours 6 O at 1.99–2.16 Å
Mg ×2; neighbours 6 O at 1.97–2.27 Å
Mg ×2; neighbours 6 O at 2.04–2.26 Å
Mg ×2; neighbours 6 O at 2.08–2.13 Å
Mg ×2; neighbours 6 O at 2.10–2.12 Å
Mg ×2; neighbours 6 O at 2.08–2.14 Å
Mg ×2; neighbours 6 O at 2.09–2.12 Å
Mg ×2; neighbours 6 O at 1.96–2.28 Å
Mg ×2; neighbours 6 O at 2.06–2.22 Å
Mg ×4; neighbours 6 O at 2.09–2.13 Å
Mg ×4; neighbours 6 O at 2.09–2.13 Å
Mn ×1; neighbours 6 O at 2.09–2.19 Å
C ×1; neighbours 1 O at 1.23 Å
O ×2; neighbours 5 Mg at 2.06–2.13 Å, 1 Mn at 2.16 Å
O ×2; neighbours 6 Mg at 2.08–2.13 Å
O ×2; neighbours 6 Mg at 2.06–2.22 Å
O ×2; neighbours 5 Mg at 1.99–2.09 Å
O ×4; neighbours 6 Mg at 2.10–2.13 Å
O ×4; neighbours 6 Mg at 2.09–2.12 Å
O ×1; neighbours 5 Mg at 1.97–2.14 Å, 1 Mn at 2.16 Å
O ×1; neighbours 5 Mg at 2.04–2.18 Å, 1 Mn at 2.09 Å
O ×1; neighbours 1 C at 1.23 Å, 5 Mg at 2.27–2.54 Å
O ×1; neighbours 5 Mg at 1.90–2.06 Å
O ×1; neighbours 6 Mg at 2.08–2.11 Å
O ×1; neighbours 6 Mg at 2.08–2.12 Å
O ×1; neighbours 6 Mg at 1.96–2.16 Å
O ×1; neighbours 6 Mg at 2.05–2.17 Å
O ×2; neighbours 5 Mg at 2.03–2.26 Å, 1 Mn at 2.19 Å
O ×2; neighbours 5 Mg at 1.99–2.10 Å
O ×2; neighbours 6 Mg at 2.10–2.12 Å
O ×2; neighbours 6 Mg at 2.08–2.13 Å
Volume 597.1 Å³ per formula unit, formation energy −4330 kcal/mol

* * *

Na3Mn2C2P2O14
Space group P-1 (No. 2), 46 atoms in the conventional cell
Cell: a = 8.155 Å, b = 8.280 Å, c = 10.154 Å, α = 107.64 °, β = 107.70 °, γ = 103.43 °
Na ×2 at 0.0138 0.9568 0.2457; neighbours 7 O at 2.22–3.02 Å
Na ×2 at 0.4790 0.4810 0.2208; neighbours 7 O at 2.25–2.95 Å
Na ×2 at 0.7254 0.2416 0.2385; neighbours 7 O at 2.24–2.85 Å
Mn ×2 at 0.6863 0.9396 0.3482; neighbours 6 O at 1.93–2.17 Å, 1 C at 2.37 Å
Mn ×2 at 0.1906 0.4383 0.3493; neighbours 6 O at 1.88–1.92 Å, 1 C at 2.37 Å
P ×2 at 0.9457 0.6886 0.4235; neighbours 4 O at 1.51–1.57 Å
P ×2 at 0.4475 0.2095 0.4311; neighbours 4 O at 1.50–1.55 Å
C ×2 at 0.5205 0.7777 0.0838; neighbours 3 O at 1.23–1.32 Å, 1 Mn at 2.37 Å
C ×2 at 0.0169 0.2505 0.0892; neighbours 3 O at 1.21–1.33 Å, 1 Mn at 2.37 Å
O ×2 at 0.0710 0.8493 0.0425; neighbours 1 C at 1.21 Å, 1 Na at 2.22 Å
O ×2 at 0.5611 0.3074 0.0540; neighbours 1 C at 1.23 Å, 2 Na at 2.24 Å
O ×2 at 0.1583 0.4026 0.1463; neighbours 1 C at 1.31 Å, 1 Mn at 1.92 Å, 1 Na at 2.35 Å
O ×2 at 0.6693 0.9249 0.1500; neighbours 1 C at 1.32 Å, 1 Mn at 1.94 Å, 2 Na at 2.38–2.60 Å
O ×2 at 0.4746 0.7345 0.1840; neighbours 1 C at 1.30 Å, 1 Mn at 1.95 Å, 1 Na at 2.25 Å
O ×2 at 0.9854 0.2232 0.2035; neighbours 1 C at 1.33 Å, 1 Mn at 1.92 Å, 2 Na at 2.28–2.42 Å
O ×2 at 0.0292 0.5672 0.3387; neighbours 1 P at 1.54 Å, 1 Mn at 1.88 Å, 1 Na at 2.85 Å
O ×2 at 0.8415 0.7610 0.3192; neighbours 1 P at 1.51 Å, 1 Mn at 2.17 Å, 2 Na at 2.34–2.95 Å
O ×2 at 0.5355 0.1122 0.3392; neighbours 1 P at 1.50 Å, 1 Mn at 2.10 Å, 1 Na at 2.33 Å
O ×2 at 0.3379 0.2923 0.3339; neighbours 1 P at 1.55 Å, 1 Mn at 1.90 Å, 2 Na at 2.48–3.02 Å
O ×2 at 0.9077 0.1578 0.4292; neighbours 1 P at 1.53 Å, 1 Mn at 1.97 Å, 2 Na at 2.45–2.60 Å
O ×2 at 0.3135 0.0838 0.4679; neighbours 1 P at 1.54 Å, 1 Mn at 1.93 Å, 1 Na at 2.49 Å
O ×2 at 0.8062 0.5648 0.4617; neighbours 1 P at 1.57 Å, 1 Mn at 1.92 Å, 2 Na at 2.71–2.78 Å
O ×2 at 0.4067 0.6394 0.4179; neighbours 1 P at 1.54 Å, 1 Mn at 1.88 Å, 1 Na at 2.36 Å
Volume 290.7 Å³ per formula unit, formation energy −1116 kcal/mol

* * *

## Na5Mn2C2P2O14 polymorphs (±4 kcal/mol)

a) P1, 299.9 Å³ per formula unit, relative energy 4.6 kcal/mol; a = 6.675 Å, b = 8.846 Å, c = 15.248 Å, α = 90.3 °, β = 90.1 °, γ = 92.2 °
   Na: 6 to 7 O at 2.17–3.04 Å
   Mn: 6 O at 1.91–2.35 Å
   P: 4 O at 1.51–1.58 Å
   C: 3 O at 1.23–1.32 Å
   O: 0 to 1 C at 1.23–1.32 Å, 1 to 4 Na at 2.17–3.04 Å, 0 to 1 Mn at 1.91–2.35 Å, 0 to 1 P at 1.51–1.58 Å
b) P-1, 301.2 Å³ per formula unit, relative energy 0.0 kcal/mol; a = 8.281 Å, b = 8.373 Å, c = 8.913 Å, α = 89.4 °, β = 88.9 °, γ = 77.2 °
   Na: 6 to 7 O at 2.22–2.97 Å
   Mn: 6 O at 1.93–2.31 Å
   P: 4 O at 1.52–1.57 Å
   C: 3 O at 1.26–1.31 Å
   O: 0 to 1 C at 1.26–1.31 Å, 1 to 3 Na at 2.22–2.97 Å, 0 to 1 Mn at 1.93–2.31 Å, 0 to 1 P at 1.52–1.57 Å
c) P2_1/m, 299.8 Å³ per formula unit, relative energy 1.7 kcal/mol; a = 8.913 Å, b = 6.539 Å, c = 10.287 Å, β = 90.5 °
   Na: 6 to 7 O at 2.24–3.02 Å
   Mn: 6 O at 1.90–2.31 Å
   P: 4 O at 1.52–1.57 Å
   C: 3 O at 1.25–1.31 Å
   O: 0 to 1 C at 1.25–1.31 Å, 2 to 3 Na at 2.24–3.02 Å, 0 to 1 Mn at 1.90–2.31 Å, 0 to 1 P at 1.52–1.57 Å
d) P1, 299.4 Å³ per formula unit, relative energy 3.1 kcal/mol; a = 6.551 Å, b = 8.900 Å, c = 15.417 Å, α = 90.1 °, β = 90.1 °, γ = 92.4 °
   Na: 6 to 7 O at 2.18–3.00 Å
   Mn: 6 O at 1.89–2.33 Å
   P: 4 O at 1.51–1.58 Å
   C: 3 O at 1.25–1.32 Å
   O: 0 to 1 C at 1.25–1.32 Å, 1 to 4 Na at 2.18–3.00 Å, 0 to 1 Mn at 1.89–2.33 Å, 0 to 1 P at 1.51–1.58 Å
e) P2_1/m, 299.4 Å³ per formula unit, relative energy 3.5 kcal/mol; a = 10.240 Å, b = 6.577 Å, c = 10.255 Å, β = 119.9 °
   Na: 6 to 7 O at 2.22–2.96 Å
   Mn: 6 O at 1.91–2.27 Å
   P: 4 O at 1.51–1.58 Å
   C: 3 O at 1.25–1.31 Å
   O: 0 to 1 C at 1.25–1.31 Å, 2 to 3 Na at 2.22–2.96 Å, 0 to 1 Mn at 1.91–2.27 Å, 0 to 1 P at 1.51–1.58 Å
f) P-1, 299.7 Å³ per formula unit, relative energy 0.1 kcal/mol; a = 8.259 Å, b = 8.362 Å, c = 10.295 Å, α = 108.6 °, β = 107.5 °, γ = 103.3 °
   Na: 6 to 7 O at 2.22–2.79 Å
   Mn: 6 O at 1.92–2.30 Å
   P: 4 O at 1.52–1.57 Å
   C: 3 O at 1.26–1.31 Å
   O: 0 to 1 C at 1.26–1.31 Å, 2 to 3 Na at 2.22–2.79 Å, 0 to 1 Mn at 1.92–2.30 Å, 0 to 1 P at 1.52–1.57 Å
g) P2_1/m, 299.3 Å³ per formula unit, relative energy 2.3 kcal/mol; a = 10.248 Å, b = 6.538 Å, c = 10.289 Å, β = 119.7 °
   Na: 6 to 7 O at 2.23–2.99 Å
   Mn: 6 O at 1.90–2.32 Å
   P: 4 O at 1.52–1.58 Å
   C: 3 O at 1.25–1.32 Å
   O: 0 to 1 C at 1.25–1.32 Å, 2 to 3 Na at 2.23–2.99 Å, 0 to 1 Mn at 1.90–2.32 Å, 0 to 1 P at 1.52–1.58 Å
h) P-1, 299.7 Å³ per formula unit, relative energy 0.5 kcal/mol; a = 5.128 Å, b = 10.974 Å, c = 11.175 Å, α = 107.6 °, β = 90.1 °, γ = 90.1 °
   Na: 6 to 7 O at 2.23–2.93 Å
   Mn: 6 O at 1.93–2.33 Å
   P: 4 O at 1.52–1.57 Å
   C: 3 O at 1.24–1.33 Å
   O: 0 to 1 P at 1.52–1.57 Å, 0 to 1 Mn at 1.93–2.33 Å, 1 to 4 Na at 2.23–2.93 Å, 0 to 1 C at 1.24–1.33 Å